## Crystal structures of Zr2O (calculated, ±7 meV/atom)

A) Pn-3m, 55.8 Å³ per formula unit, energy above the lowest 245 meV/atom; a = 4.814 Å; origin choice 2
   Zr (0.000, 0.000, 0.500): 2 O at 2.08 Å
   O (0.750, 0.750, 0.750): 4 Zr at 2.08 Å

B) P312, 47.2 Å³ per formula unit, energy above the lowest 0 meV/atom; a = 5.618 Å, c = 10.364 Å
   Zr (0.334, 0.325, 0.871): 3 O at 2.27 Å
   Zr (0.333, 0.334, 0.374): 3 O at 2.23–2.28 Å
   O (0.667, 0.333, 0.743): 6 Zr at 2.23–2.27 Å
   O (0.667, 0.333, 0.000): 6 Zr at 2.28 Å
   O (0.333, 0.667, 0.500): 6 Zr at 2.28 Å
   O (0.000, 0.000, 0.500): 6 Zr at 2.28 Å
   O (0.000, 0.000, 0.000): 6 Zr at 2.28 Å

---

## Relaxed crystal structures (±3 kJ/mol per atom)

### ZrO2
Space group P2_1/c (No. 14), 12 atoms in the conventional cell
Cell: a = 5.129 Å, b = 5.209 Å, c = 5.284 Å, β = 99.30 °
Zr ×4 at 0.7238 0.9590 0.2913
O ×4 at 0.0725 0.1610 0.3396
O ×4 at 0.5512 0.2581 0.5193
Volume 34.8 Å³ per formula unit, formation energy -1100 kJ/mol

---

### ZrO2
Space group C2/m (No. 12), 24 atoms in the conventional cell
Cell: a = 13.207 Å, b = 3.978 Å, c = 7.014 Å, β = 107.11 °
Zr ×4 at 0.6011 0.5000 0.2108
Zr ×4 at 0.6932 0.5000 0.7884
O ×4 at 0.5591 0.5000 0.8789
O ×4 at 0.6439 0.0000 0.2091
O ×4 at 0.6298 0.5000 0.5048
O ×4 at 0.7599 0.5000 0.1448
Volume 44.0 Å³ per formula unit, formation energy -1067 kJ/mol

---

### ZrO2
Space group P1 (No. 1), 90 atoms in the conventional cell
Cell: a = 9.519 Å, b = 10.400 Å, c = 11.123 Å, α = 96.77 °, β = 90.07 °, γ = 95.43 °
Zr: neighbours 5 to 8 O at 1.92–3.00 Å
O: neighbours 2 to 4 Zr at 1.92–3.00 Å
Volume 36.3 Å³ per formula unit, formation energy -1026 kJ/mol

---

### ZrO2
Space group P4_2/nmc (No. 137), 6 atoms in the conventional cell, origin choice 2
Cell: a = 3.583 Å, c = 5.160 Å
Zr ×2 at 0.7500 0.2500 0.2500
O ×4 at 0.7500 0.7500 0.5451
Volume 33.1 Å³ per formula unit, formation energy -1094 kJ/mol

---

## Mixtures of solids and their lowest-energy products at 0 K

ZrO2 + PbO2: no products of lower energy found

TcI4 + Sn = Tc + SnI4
Formation energies (kcal/mol): TcI4 -14; Sn 0; Tc 0; SnI4 -49.
ΔE = 1×(0) + 1×(-49) − 1×(-14) − 1×(0) = -35 ± 3 kcal/mol

2 HoI3 + 9 Mg = 2 Mg3Ho + 3 MgI2
Formation energies (kcal/mol): HoI3 -138.8; Mg 0.0; Mg3Ho -7.7; MgI2 -87.8.
ΔE = 2×(-7.7) + 3×(-87.8) − 2×(-138.8) − 9×(0.0) ≈ -1 ± 8 kcal/mol